# MgLa5 polymorphs (calculated, ±0.9 kcal/mol)

1) P-62m, 209.0 Å³ per formula unit, energy above the lowest 4.1 kcal/mol
   La: 15 La at 3.68–5.14 Å, 3 Mg at 3.69 Å
   La: 14 La at 3.49–5.14 Å, 2 Mg at 3.58 Å
   Mg: 12 La at 3.58–3.69 Å
2) Cm, 211.9 Å³ per formula unit, energy above the lowest 0.0 kcal/mol
   La: 3 Mg at 3.34–4.26 Å, 11 La at 3.56–4.99 Å
   La: 3 Mg at 3.35–4.15 Å, 11 La at 3.56–5.09 Å
   La: 2 Mg at 3.44 Å, 12 La at 3.77–4.99 Å
   La: 12 La at 3.62–4.02 Å
   La: 2 Mg at 3.46 Å, 12 La at 3.71–5.09 Å
   Mg: 10 La at 3.34–4.26 Å
3) Amm2, 211.1 Å³ per formula unit, energy above the lowest 3.8 kcal/mol
   La: 12 La at 3.64–3.83 Å
   La: 10 La at 3.51–4.82 Å, 4 Mg at 3.61 Å
   La: 12 La at 3.51–5.15 Å, 2 Mg at 3.67 Å
   La: 2 Mg at 3.62 Å, 12 La at 3.64–5.15 Å
   La: 2 Mg at 3.52 Å, 12 La at 3.61–4.82 Å
   Mg: 10 La at 3.52–3.67 Å
4) R32, 209.3 Å³ per formula unit, energy above the lowest 3.2 kcal/mol
   La: 12 La at 3.59–5.03 Å, 2 Mg at 3.60 Å
   La: 12 La at 3.66–5.03 Å, 3 Mg at 3.70 Å
   Mg: 12 La at 3.60–3.70 Å

# MgLa6WO12 polymorphs (±13 kJ/mol)

A) P-1, 312.5 Å³ per formula unit, relative energy 0.0 kJ/mol
   La: 7 O at 2.36–3.11 Å
   Mg: 6 O at 2.13 Å
   W: 6 O at 2.07–2.12 Å
   O: 0 to 1 W at 2.07–2.12 Å, 3 to 4 La at 2.36–3.11 Å, 0 to 1 Mg at 2.13 Å

B) P1, 303.9 Å³ per formula unit, relative energy 78.3 kJ/mol
   La: 7 O at 2.34–3.05 Å
   Mg: 6 O at 2.12–2.27 Å
   W: 6 O at 2.01–2.12 Å
   O: 0 to 1 W at 2.01–2.12 Å, 3 to 4 La at 2.34–3.05 Å, 0 to 1 Mg at 2.12–2.27 Å

# MgLaCrWO6 polymorphs (±6 kJ/mol)

a) Pc, 112.7 Å³ per formula unit, energy above the lowest 0.0 kJ/mol
   La: 12 O at 2.37–3.38 Å
   Mg: 5 O at 2.11–2.28 Å
   Cr: 6 O at 1.93–2.05 Å
   W: 6 O at 1.95–2.09 Å
   O: 1 Cr at 1.93–2.05 Å, 1 W at 1.95–2.09 Å, 0 to 1 Mg at 2.11–2.28 Å, 2 La at 2.37–3.38 Å
b) Cm, 113.2 Å³ per formula unit, energy above the lowest 12.6 kJ/mol
   La: 12 O at 2.28–3.03 Å
   Mg: 5 O at 2.12–2.17 Å
   Cr: 6 O at 1.96–2.05 Å
   W: 6 O at 1.97–2.03 Å
   O: 1 Cr at 1.96–2.05 Å, 1 W at 1.97–2.03 Å, 2 La at 2.28–3.03 Å, 0 to 1 Mg at 2.12–2.17 Å

# MgLaFeO3 polymorphs (±0.9 kcal/mol)

a) Cm, 72.8 Å³ per formula unit, energy above the lowest 0.0 kcal/mol; a = 11.420 Å, b = 4.087 Å, c = 3.254 Å, β = 106.5 °
   La (0.162, 0.000, 0.149): 8 O at 2.55–2.65 Å
   Mg (0.860, 0.000, 0.860): 5 O at 2.02–2.06 Å
   Fe (0.987, 0.500, 0.530): 5 O at 2.06–2.42 Å
   O (0.972, 0.000, 0.465): 2 Mg at 2.02–2.06 Å, 2 Fe at 2.06 Å, 2 La at 2.63–2.65 Å
   O (0.844, 0.500, 0.821): 2 Mg at 2.05 Å, 2 Fe at 2.11–2.42 Å, 2 La at 2.55–2.59 Å
   O (0.674, 0.000, 0.675): 1 Mg at 2.03 Å, 1 Fe at 2.06 Å, 4 La at 2.59–2.64 Å

b) Amm2, 87.6 Å³ per formula unit, energy above the lowest 3.6 kcal/mol; a = 3.938 Å, b = 3.993 Å, c = 11.146 Å
   La (0.000, 0.500, 0.384): 6 O at 2.28–2.65 Å
   Mg (0.500, 0.500, 0.728): 5 O at 2.01–2.07 Å
   Fe (0.500, 0.000, 0.560): 3 O at 2.01–2.12 Å
   O (0.500, 0.500, 0.543): 2 Fe at 2.01 Å, 1 Mg at 2.06 Å, 2 La at 2.65 Å
   O (0.000, 0.500, 0.785): 2 Mg at 2.07 Å, 2 La at 2.28 Å
   O (0.500, 0.000, 0.750): 2 Mg at 2.01 Å, 1 Fe at 2.12 Å, 2 La at 2.48 Å

# MgLu2Se4 polymorphs (±7 meV/atom)

a) Pnma, 171.2 Å³ per formula unit, relative energy 70 meV/atom; a = 12.897 Å, b = 3.911 Å, c = 13.576 Å
   Lu (0.614, 0.750, 0.576): 6 Se at 2.77–2.86 Å
   Lu (0.644, 0.750, 0.202): 6 Se at 2.72–2.85 Å
   Mg (0.615, 0.250, 0.945): 5 Se at 2.67–2.73 Å
   Se (0.514, 0.250, 0.117): 3 Mg at 2.67–2.70 Å, 2 Lu at 2.82 Å
   Se (0.531, 0.750, 0.381): 4 Lu at 2.77–2.86 Å
   Se (0.720, 0.750, 0.753): 3 Lu at 2.72–2.77 Å
   Se (0.757, 0.250, 0.514): 2 Mg at 2.73 Å, 3 Lu at 2.81–2.85 Å

b) Pnma, 184.0 Å³ per formula unit, relative energy 35 meV/atom; a = 13.757 Å, b = 7.982 Å, c = 6.700 Å
   Lu (0.500, 0.000, 0.500): 6 Se at 2.75–2.82 Å
   Lu (0.735, 0.750, 0.997): 6 Se at 2.78–2.85 Å
   Mg (0.595, 0.250, 0.916): 4 Se at 2.49–2.57 Å
   Se (0.671, 0.002, 0.732): 1 Mg at 2.56 Å, 3 Lu at 2.82–2.85 Å
   Se (0.574, 0.750, 0.248): 1 Mg at 2.57 Å, 3 Lu at 2.78–2.80 Å
   Se (0.590, 0.250, 0.287): 1 Mg at 2.49 Å, 3 Lu at 2.75–2.80 Å

c) Fd-3m, 184.9 Å³ per formula unit, relative energy 0 meV/atom; a = 11.394 Å; origin choice 2
   Lu (0.500, 0.000, 0.000): 6 Se at 2.79 Å
   Mg (0.875, 0.875, 0.875): 4 Se at 2.57 Å
   Se (0.255, 0.995, 0.995): 1 Mg at 2.57 Å, 3 Lu at 2.79 Å

# MgMn12O14F10 polymorphs (±6 kcal/mol)

1) P1, 404.4 Å³ per formula unit, relative energy 24.5 kcal/mol; a = 4.692 Å, b = 5.479 Å, c = 15.958 Å, α = 99.1 °, β = 93.4 °, γ = 90.3 °
   Mg: 3 F at 1.95–2.04 Å, 3 O at 1.96–2.15 Å
   Mn: 2 to 4 O at 1.80–2.27 Å, 1 to 4 F at 1.95–2.46 Å, 0 to 1 Mn at 2.68–2.77 Å
   O: 2 to 3 Mn at 1.80–2.27 Å, 0 to 1 Mg at 1.96–2.15 Å
   F: 3 Mn at 1.95–2.46 Å, 0 to 1 Mg at 1.95–2.04 Å

2) P1, 400.6 Å³ per formula unit, relative energy 29.1 kcal/mol; a = 4.759 Å, b = 5.693 Å, c = 14.852 Å, α = 88.1 °, β = 86.1 °, γ = 86.8 °
   Mg: 3 O at 1.90–2.04 Å, 3 F at 1.93–2.15 Å
   Mn: 2 to 4 O at 1.76–2.44 Å, 1 to 4 F at 1.92–2.27 Å, 0 to 1 Mn at 2.76–2.79 Å
   O: 2 to 4 Mn at 1.76–2.44 Å, 0 to 1 Mg at 1.90–2.04 Å
   F: 2 to 4 Mn at 1.92–2.27 Å, 0 to 1 Mg at 1.93–2.15 Å

3) P1, 393.6 Å³ per formula unit, relative energy 26.3 kcal/mol; a = 4.699 Å, b = 5.657 Å, c = 14.825 Å, α = 88.0 °, β = 88.9 °, γ = 88.3 °
   Mg: 3 F at 1.90–2.06 Å, 3 O at 1.94–2.01 Å
   Mn: 2 to 4 O at 1.76–2.41 Å, 2 to 4 F at 1.92–2.34 Å
   O: 2 to 4 Mn at 1.76–2.41 Å, 0 to 1 Mg at 1.94–2.01 Å
   F: 0 to 1 Mg at 1.90–2.06 Å, 2 to 4 Mn at 1.92–2.34 Å

4) P1, 391.6 Å³ per formula unit, relative energy 39.0 kcal/mol; a = 4.689 Å, b = 5.573 Å, c = 14.994 Å, α = 91.6 °, β = 90.1 °, γ = 91.1 °
   Mg: 2 F at 1.96 Å, 4 O at 1.96–2.04 Å
   Mn: 2 to 4 O at 1.80–2.15 Å, 2 to 4 F at 1.91–2.38 Å
   O: 3 Mn at 1.80–2.15 Å, 0 to 1 Mg at 1.96–2.04 Å
   F: 3 Mn at 1.91–2.38 Å, 0 to 1 Mg at 1.96 Å

5) P1, 392.4 Å³ per formula unit, relative energy 37.6 kcal/mol; a = 4.710 Å, b = 5.541 Å, c = 15.042 Å, α = 91.2 °, β = 90.7 °, γ = 91.0 °
   Mg: 4 O at 1.92–2.06 Å, 2 F at 1.94–1.97 Å
   Mn: 3 to 4 O at 1.78–2.51 Å, 2 to 3 F at 1.93–2.40 Å, 0 to 1 Mn at 2.77 Å
   O: 3 to 4 Mn at 1.78–2.51 Å, 0 to 1 Mg at 1.92–2.06 Å
   F: 2 to 3 Mn at 1.93–2.40 Å, 0 to 1 Mg at 1.94–1.97 Å

6) P1, 395.9 Å³ per formula unit, relative energy 0.0 kcal/mol; a = 4.721 Å, b = 5.677 Å, c = 14.795 Å, α = 92.5 °, β = 91.5 °, γ = 91.2 °
   Mg: 2 F at 1.86–2.05 Å, 4 O at 1.97–2.05 Å
   Mn: 2 to 4 O at 1.78–2.19 Å, 2 to 4 F at 1.91–2.27 Å, 0 to 1 Mn at 2.73–2.77 Å
   O: 2 to 3 Mn at 1.78–2.19 Å, 0 to 1 Mg at 1.97–2.05 Å
   F: 2 to 4 Mn at 1.91–2.27 Å, 0 to 1 Mg at 1.86–2.05 Å

7) P1, 394.1 Å³ per formula unit, relative energy 9.6 kcal/mol; a = 4.665 Å, b = 5.682 Å, c = 14.882 Å, α = 90.5 °, β = 91.9 °, γ = 91.2 °
   Mg: 4 O at 1.90–2.06 Å, 2 F at 1.93–2.00 Å
   Mn: 2 to 4 O at 1.76–2.20 Å, 2 to 4 F at 1.91–2.56 Å, 0 to 1 Mn at 2.68 Å
   O: 2 to 4 Mn at 1.76–2.20 Å, 0 to 1 Mg at 1.90–2.06 Å
   F: 2 to 4 Mn at 1.91–2.56 Å, 0 to 1 Mg at 1.93–2.00 Å